Crystal structures (calculated, ±5 kJ/mol per atom)

### SmYO2
Space group R-3m (No. 166), 12 atoms in the conventional cell
Cell: a = 3.682 Å, c = 19.313 Å
Sm ×3 at 0.3333 0.6667 0.1667; neighbours 6 O at 2.37 Å
Y ×3 at 0.6667 0.3333 0.3333; neighbours 2 O at 2.17 Å
O ×6 at 0.0000 0.0000 0.1124; neighbours 1 Y at 2.17 Å, 3 Sm at 2.37 Å
Volume 75.6 Å³ per formula unit, formation energy -1205 kJ/mol

### Co2AlGa
Space group P4/mmm (No. 123), 4 atoms in the conventional cell
Cell: a = 2.857 Å, c = 5.702 Å
Al ×1 at 0.5000 0.5000 0.0000; neighbours 8 Co at 2.47 Å, 2 Ga at 2.85 Å, 4 Al at 2.86 Å
Ga ×1 at 0.5000 0.5000 0.5000; neighbours 8 Co at 2.47 Å, 2 Al at 2.85 Å, 4 Ga at 2.86 Å
Co ×2 at 0.0000 0.0000 0.2496; neighbours 4 Al at 2.47 Å, 4 Ga at 2.47 Å, 6 Co at 2.85 Å
Volume 46.6 Å³ per formula unit, formation energy -177 kJ/mol
Same arrangement of atoms: TiFe2Al, Ta2MnRu, ScPd2In, Ti2ReOs

### La2Ni2Cd
Space group Cmmm (No. 65), 10 atoms in the conventional cell
Cell: a = 4.043 Å, b = 14.505 Å, c = 3.908 Å
La ×4 at 0.0000 0.3641 0.0000; neighbours 6 Ni at 2.97–3.07 Å, 4 Cd at 3.43 Å, 7 La at 3.88–4.04 Å
Cd ×2 at 0.5000 0.5000 0.5000; neighbours 2 Ni at 2.91 Å, 8 La at 3.43 Å
Ni ×4 at 0.0000 0.2009 0.5000; neighbours 2 Ni at 2.47 Å, 1 Cd at 2.91 Å, 6 La at 2.97–3.07 Å
Volume 114.6 Å³ per formula unit, formation energy -172 kJ/mol

### NaCaHfNbO6
Space group F-43m (No. 216), 40 atoms in the conventional cell
Cell: a = 8.013 Å
Na ×4 at 0.2500 0.7500 0.2500; neighbours 12 O at 2.83 Å
Ca ×4 at 0.7500 0.7500 0.2500; neighbours 12 O at 2.83 Å
Hf ×4 at 0.5000 0.5000 0.0000; neighbours 6 O at 2.05 Å
Nb ×4 at 0.5000 0.5000 0.5000; neighbours 6 O at 1.96 Å
O ×24 at 0.2553 0.0000 0.0000; neighbours 1 Nb at 1.96 Å, 1 Hf at 2.05 Å, 2 Ca at 2.83 Å, 2 Na at 2.83 Å
Volume 128.6 Å³ per formula unit, formation energy -3027 kJ/mol
Same arrangement of atoms: NaSrSmFeO6, SrPrEuSbO6, BaNdEuFeO6, SrEuYFeO6

### Hg3Bi2S2Cl8
Space group C2/m (No. 12), 30 atoms in the conventional cell
Cell: a = 12.910 Å, b = 7.383 Å, c = 9.183 Å, β = 116.84 °
Hg ×4 at 0.7500 0.2500 0.0000; neighbours 2 S at 2.40 Å, 4 Cl at 2.97–3.03 Å
Hg ×2 at 0.0000 0.5000 0.0000; neighbours 2 S at 2.38 Å, 4 Cl at 3.18 Å
Bi ×4 at 0.6281 0.5000 0.4279; neighbours 7 Cl at 2.56–3.12 Å
S ×4 at 0.6233 0.0000 0.8703; neighbours 3 Hg at 2.38–2.40 Å
Cl ×4 at 0.0000 0.2438 0.5000; neighbours 2 Bi at 2.72 Å
Cl ×8 at 0.6929 0.2326 0.2857; neighbours 2 Bi at 2.70–3.12 Å, 2 Hg at 3.03–3.18 Å
Cl ×4 at 0.9511 0.0000 0.1469; neighbours 1 Bi at 2.56 Å, 2 Hg at 2.97 Å
Volume 390.4 Å³ per formula unit, formation energy -1158 kJ/mol

### Np2O5
Space group C2/c (No. 15), 28 atoms in the conventional cell
Cell: a = 9.258 Å, b = 6.599 Å, c = 8.092 Å, β = 115.50 °
Np ×4 at 0.0000 0.4588 0.2500; neighbours 7 O at 1.88–2.57 Å
Np ×4 at 0.5000 0.5000 0.5000; neighbours 6 O at 1.98–2.31 Å
O ×4 at 0.5000 0.3986 0.7500; neighbours 3 Np at 2.13–2.36 Å
O ×8 at 0.2250 0.5345 0.8587; neighbours 2 Np at 1.88–2.31 Å
O ×8 at 0.5099 0.2041 0.4665; neighbours 3 Np at 1.98–2.57 Å
Volume 111.5 Å³ per formula unit, formation energy -2175 kJ/mol

### ErCr2Al20
Space group Fd-3m (No. 227), 184 atoms in the conventional cell, origin choice 2
Cell: a = 14.350 Å
Er ×8 at 0.3750 0.8750 0.8750; neighbours 16 Al at 3.11–3.17 Å
Al ×96 at 0.6746 0.8088 0.3088; neighbours 8 Al at 2.68–2.89 Å, 1 Cr at 2.78 Å, 1 Er at 3.17 Å
Al ×48 at 0.6250 0.4870 0.1250; neighbours 2 Cr at 2.54 Å, 10 Al at 2.68–2.81 Å
Al ×16 at 0.7500 0.2500 0.0000; neighbours 2 Er at 3.11 Å
Cr ×16 at 0.5000 0.0000 0.5000; neighbours 12 Al at 2.54–2.78 Å
Volume 369.4 Å³ per formula unit, formation energy -334 kJ/mol
Same arrangement of atoms: UV2Al20, CaCr2Al20, SmCr2Al20, GdCr2Al20

### LiMnF3
Space group Pmma (No. 51), 10 atoms in the conventional cell
Cell: a = 7.515 Å, b = 3.191 Å, c = 4.801 Å
Li ×2 at 0.2500 0.0000 0.5298; neighbours 4 F at 1.88–1.95 Å
Mn ×2 at 0.5000 0.5000 0.0000; neighbours 6 F at 2.08–2.20 Å
F ×4 at 0.9247 0.0000 0.7493; neighbours 1 Li at 1.88 Å, 2 Mn at 2.08 Å
F ×2 at 0.2500 0.5000 0.7631; neighbours 2 Li at 1.95 Å, 2 Mn at 2.20 Å
Volume 57.6 Å³ per formula unit, formation energy -1463 kJ/mol